## Crystal structures (calculated, from a machine-learned potential, ±0.07 eV per atom)

LaPdGa3
Space group I-4m2 (No. 119), 10 atoms in the conventional cell
Cell: a = 4.263 Å, c = 10.597 Å
La ×2 at 0.5000 0.0000 0.2500
Ga ×4 at 0.0000 0.5000 0.3679
Ga ×2 at 0.5000 0.5000 0.5000
Pd ×2 at 0.0000 0.0000 0.5000
Volume 96.3 Å³ per formula unit, formation energy −3.97 eV per formula unit
Same arrangement of atoms: CeNiGa3, CeCuGa3

---

YAl3B4O12
Space group R32 (No. 155), 60 atoms in the conventional cell
Cell: a = 9.255 Å, c = 7.195 Å
Y ×3 at 0.6667 0.3333 0.3333
Al ×9 at 0.7776 0.6667 0.6667
B ×9 at 0.5571 0.0000 0.5000
B ×3 at 0.0000 0.0000 0.5000
O ×18 at 0.7001 0.1498 0.5209
O ×9 at 0.8510 0.8510 0.5000
O ×9 at 0.5914 0.5914 0.5000
Volume 177.9 Å³ per formula unit, formation energy −64.62 eV per formula unit
Same arrangement of atoms: ErFe3B4O12, ErAl3B4O12, GdFe3B4O12, NdFe3B4O12

---

ThTc3
Space group Fm-3m (No. 225), 16 atoms in the conventional cell
Cell: a = 6.560 Å
Th ×4 at 0.0000 0.0000 0.0000
Tc ×8 at 0.7500 0.2500 0.2500
Tc ×4 at 0.0000 0.0000 0.5000
Volume 70.6 Å³ per formula unit, formation energy 1.07 eV per formula unit
Same arrangement of atoms: SmTa3, PmTa3, SmRe3

---

TlDyW2O8
Space group C2/c (No. 15), 48 atoms in the conventional cell
Cell: a = 10.638 Å, b = 10.433 Å, c = 7.490 Å, β = 130.48 °
Dy ×4 at 0.5000 0.2717 0.2500
Tl ×4 at 0.5000 0.7062 0.2500
W ×8 at 0.3040 0.0017 0.2670
O ×8 at 0.3112 0.9271 0.0584
O ×8 at 0.7724 0.1586 0.3727
O ×8 at 0.5242 0.1079 0.4710
O ×8 at 0.1274 0.9204 0.1898
Volume 158.1 Å³ per formula unit, formation energy −30.30 eV per formula unit


## Crystal structures (±0.05 eV per atom)

Mg6CuSn
Space group Amm2 (No. 38), 16 atoms in the conventional cell
Cell: a = 4.954 Å, b = 6.153 Å, c = 10.952 Å
Mg ×4 at 0.0000 0.2475 0.0802
Mg ×2 at 0.0000 0.0000 0.3309
Mg ×4 at 0.5000 0.7395 0.4060
Mg ×2 at 0.5000 0.0000 0.1647
Cu ×2 at 0.0000 0.5000 0.3703
Sn ×2 at 0.5000 0.5000 0.1617
Volume 166.9 Å³ per formula unit, formation energy -0.12 eV per formula unit

Li2NiMn3O8
Space group P2_13 (No. 198), 56 atoms in the conventional cell
Cell: a = 8.128 Å
Li ×4 at 0.6253 0.3747 0.8747
Li ×4 at 0.7527 0.2527 0.2473
Mn ×12 at 0.6256 0.1214 0.6216
Ni ×4 at 0.4946 0.0054 0.9946
O ×12 at 0.6001 0.6276 0.8914
O ×4 at 0.6144 0.1144 0.3856
O ×12 at 0.6211 0.6491 0.3566
O ×4 at 0.6331 0.8669 0.1331
Volume 134.2 Å³ per formula unit, formation energy -26.92 eV per formula unit

LiGaGe2Se6
Space group Cc (No. 9), 40 atoms in the conventional cell
Cell: a = 7.081 Å, b = 12.370 Å, c = 12.196 Å, β = 104.46 °
Li ×4 at 0.4406 0.2011 0.0989
Ga ×4 at 0.8708 0.3710 0.9959
Ge ×4 at 0.2099 0.0053 0.2214
Ge ×4 at 0.5020 0.2430 0.7799
Se ×4 at 0.6791 0.3208 0.2666
Se ×4 at 0.4148 0.4264 0.7496
Se ×4 at 0.1875 0.2957 0.4637
Se ×4 at 0.7048 0.4672 0.5317
Se ×4 at 0.1552 0.3355 0.1487
Se ×4 at 0.9931 0.4196 0.8355
Volume 258.6 Å³ per formula unit, formation energy -6.17 eV per formula unit